Crystal structures of NaMg6Sb (calculated, ±1.2 kcal/mol)

1) Amm2, 187.3 Å³ per formula unit, relative energy 0.7 kcal/mol; a = 5.168 Å, b = 6.319 Å, c = 11.469 Å
   Na (0.500, 0.000, 0.170): 2 Sb at 3.16 Å, 10 Mg at 3.19–3.30 Å
   Mg (0.500, 0.248, 0.417): 8 Mg at 3.14–3.19 Å, 2 Sb at 3.21–3.34 Å, 2 Na at 3.24–3.30 Å
   Mg (0.000, 0.752, 0.081): 8 Mg at 3.14–3.36 Å, 2 Sb at 3.17 Å, 2 Na at 3.19 Å
   Mg (0.000, 0.000, 0.336): 10 Mg at 3.16–3.32 Å, 2 Na at 3.21 Å
   Mg (0.000, 0.500, 0.338): 10 Mg at 3.16–3.36 Å, 2 Sb at 3.29 Å
   Sb (0.500, 0.500, 0.161): 2 Na at 3.16 Å, 10 Mg at 3.17–3.34 Å
2) Amm2, 186.6 Å³ per formula unit, relative energy 0.0 kcal/mol; a = 5.143 Å, b = 6.511 Å, c = 11.148 Å
   Na (0.000, 0.500, 0.331): 2 Sb at 3.17 Å, 10 Mg at 3.21–3.26 Å
   Mg (0.000, 0.245, 0.081): 8 Mg at 3.14–3.32 Å, 2 Sb at 3.20 Å, 2 Na at 3.21–3.25 Å
   Mg (0.000, 0.500, 0.838): 10 Mg at 3.15–3.28 Å, 2 Na at 3.26 Å
   Mg (0.500, 0.256, 0.919): 8 Mg at 3.14–3.33 Å, 2 Sb at 3.17–3.29 Å, 2 Na at 3.22 Å
   Mg (0.500, 0.500, 0.669): 10 Mg at 3.18–3.25 Å, 2 Sb at 3.26 Å
   Sb (0.500, 0.500, 0.165): 10 Mg at 3.17–3.29 Å, 2 Na at 3.17 Å